Crystal structures of NaClO3 (calculated, ±3 kJ/mol)

a) P2_13, 82.6 Å³ per formula unit, relative energy 34.0 kJ/mol
   Na: 6 O at 2.41 Å, 3 Cl at 2.99 Å
   Cl: 3 O at 1.49 Å, 3 Na at 2.99 Å
   O: 1 Cl at 1.49 Å, 2 Na at 2.41 Å
b) P1, 111.0 Å³ per formula unit, relative energy 0.0 kJ/mol
   Na: 3 to 4 Cl at 2.62–2.72 Å, 1 to 3 O at 2.66–2.84 Å
   Cl: 3 to 4 Na at 2.62–2.72 Å
   O: 1 O at 1.20 Å, 0 to 1 Na at 2.66–2.84 Å
c) P2_13, 68.7 Å³ per formula unit, relative energy 5.2 kJ/mol
   Na: 6 O at 2.39–2.46 Å, 6 Cl at 3.31–3.50 Å
   Cl: 3 O at 1.49 Å, 6 Na at 3.31–3.50 Å
   O: 1 Cl at 1.49 Å, 2 Na at 2.39–2.46 Å
d) P1, 112.6 Å³ per formula unit, relative energy 0.1 kJ/mol
   Na: 3 to 4 Cl at 2.61–2.72 Å, 0 to 3 O at 2.63–2.83 Å
   Cl: 3 to 4 Na at 2.61–2.72 Å
   O: 1 O at 1.20 Å, 0 to 1 Na at 2.63–2.83 Å